## Relaxed crystal structure (computed, machine-learned potential, ±0.7 kcal/mol per atom)

Li15V6P16O58
Space group P1 (No. 1), 95 atoms in the conventional cell
Cell: a = 9.620 Å, b = 9.642 Å, c = 13.632 Å, α = 89.73 °, β = 89.75 °, γ = 60.10 °
Li: neighbours 4 to 5 O at 1.81–2.38 Å
V: neighbours 6 O at 1.79–2.05 Å
P: neighbours 4 O at 1.48–1.60 Å
O: neighbours 1 to 2 P at 1.48–1.60 Å, 0 to 3 Li at 1.81–2.38 Å, 0 to 1 V at 1.79–2.05 Å
Volume 1096.1 Å³ per formula unit, formation energy −5678 kcal/mol